# Bond lengths by coordination number (calculated, from a machine-learned potential)

bond: Er(III)–S, Er(III)–S, Er(III)–S
neighbours: 6, 7, 8
average length, median (Å): 2.70, 2.78, 2.85
average length, middle 80% (Å): 2.67–2.73, 2.75–2.83, 2.84–2.88
crystals: 34, 14, 6
example: Er2S3, LaEr3S6, Er2ZrS5


# Lowest-energy products of mixtures of solids, 0 K

Er2S3 + PdS2: no products of lower energy found
GeBr4 + OsBr4: no products of lower energy found
3 ThF4 + 4 Ho ⟶ 3 Th + 4 HoF3   -112 ± 9 kcal/mol
SmN + GaN: no products of lower energy found


# Sulfides of Er (±3 kJ/mol per atom of the compound)

- ErS: S per Er 1.00, formation energy per Er -436 kJ/mol, formation energy per S -436 kJ/mol
- Er5S7: S per Er 1.40, formation energy per Er -553 kJ/mol, formation energy per S -395 kJ/mol
- Er2S3: S per Er 1.50, formation energy per Er -578 kJ/mol, formation energy per S -385 kJ/mol
- ErS2: S per Er 2.00, formation energy per Er -582 kJ/mol, formation energy per S -291 kJ/mol

5 ErS + 2 S → Er5S7: -589 ± 40 kJ/mol, or -295 per S
2 Er5S7 + S -> 5 Er2S3: -243 ± 80 kJ/mol, or -243 per S